Relaxed crystal structures (computed, ±1.2 kcal/mol per atom)

AlH3O3
Space group P1 (No. 1), 28 atoms in the conventional cell
Cell: a = 4.963 Å, b = 6.600 Å, c = 6.672 Å, α = 82.39 °, β = 76.01 °, γ = 75.21 °
Al ×1; neighbours 6 O at 1.87–1.93 Å
Al ×1; neighbours 6 O at 1.88–1.92 Å
Al ×1; neighbours 6 O at 1.87–1.93 Å
Al ×1; neighbours 6 O at 1.87–1.92 Å
H ×1; neighbours 1 O at 0.97 Å
H ×1; neighbours 1 O at 0.96 Å
H ×1; neighbours 1 O at 0.97 Å
H ×1; neighbours 1 O at 0.97 Å
H ×1; neighbours 1 O at 0.97 Å
H ×1; neighbours 1 O at 0.98 Å
H ×1; neighbours 1 O at 0.97 Å
H ×1; neighbours 1 O at 0.97 Å
H ×1; neighbours 1 O at 0.97 Å
H ×1; neighbours 1 O at 0.96 Å
H ×1; neighbours 1 O at 0.97 Å
H ×1; neighbours 1 O at 0.97 Å
O ×1; neighbours 1 H at 0.97 Å, 2 Al at 1.89 Å
O ×1; neighbours 1 H at 0.96 Å, 2 Al at 1.88–1.92 Å
O ×1; neighbours 1 H at 0.97 Å, 2 Al at 1.90–1.92 Å
O ×1; neighbours 1 H at 0.97 Å, 2 Al at 1.93 Å
O ×1; neighbours 1 H at 0.97 Å, 2 Al at 1.88 Å
O ×1; neighbours 1 H at 0.98 Å, 2 Al at 1.88–1.91 Å
O ×1; neighbours 1 H at 0.97 Å, 2 Al at 1.90 Å
O ×1; neighbours 1 H at 0.97 Å, 2 Al at 1.90 Å
O ×1; neighbours 1 H at 0.97 Å, 2 Al at 1.87 Å
O ×1; neighbours 1 H at 0.96 Å, 2 Al at 1.87–1.89 Å
O ×1; neighbours 1 H at 0.97 Å, 2 Al at 1.88–1.91 Å
O ×1; neighbours 1 H at 0.97 Å, 2 Al at 1.93 Å
Volume 51.1 Å³ per formula unit, formation energy -320 kcal/mol

KCoHoSi2O7
Space group C2 (No. 5), 48 atoms in the conventional cell
Cell: a = 8.025 Å, b = 9.846 Å, c = 8.465 Å, β = 108.78 °
K ×4; neighbours 9 O at 2.58–3.29 Å
Ho ×4; neighbours 7 O at 2.15–2.49 Å
Co ×2; neighbours 4 O at 1.95 Å
Co ×2; neighbours 4 O at 1.97–2.00 Å
Si ×4; neighbours 4 O at 1.59–1.67 Å
Si ×4; neighbours 4 O at 1.61–1.66 Å
O ×4; neighbours 1 Si at 1.61 Å, 1 Co at 1.97 Å, 1 Ho at 2.46 Å, 1 K at 2.58 Å
O ×2; neighbours 2 Si at 1.67 Å, 2 Ho at 2.49 Å
O ×4; neighbours 1 Si at 1.64 Å, 1 Co at 2.00 Å, 1 Ho at 2.37 Å, 1 K at 2.77 Å
O ×4; neighbours 1 Si at 1.59 Å, 1 Ho at 2.15 Å, 2 K at 2.64–3.10 Å
O ×2; neighbours 2 Si at 1.66 Å, 2 K at 2.71 Å
O ×4; neighbours 1 Si at 1.64 Å, 1 Co at 1.95 Å, 1 Ho at 2.48 Å, 1 K at 2.95 Å
O ×4; neighbours 1 Si at 1.63 Å, 1 Co at 1.96 Å, 1 Ho at 2.48 Å, 2 K at 3.23–3.29 Å
O ×4; neighbours 1 Si at 1.61 Å, 1 Ho at 2.26 Å, 1 K at 2.68 Å
Volume 158.3 Å³ per formula unit, formation energy -797 kcal/mol

V2F9
Space group Cc (No. 9), 44 atoms in the conventional cell
Cell: a = 8.440 Å, b = 4.927 Å, c = 14.173 Å, β = 104.04 °
V ×4; neighbours 6 F at 1.71–2.09 Å, 1 V at 2.86 Å
V ×4; neighbours 6 F at 1.69–1.91 Å, 1 V at 2.86 Å
F ×4; neighbours 1 V at 1.69 Å
F ×4; neighbours 1 V at 1.69 Å
F ×4; neighbours 2 V at 1.90–2.03 Å
F ×4; neighbours 1 V at 1.69 Å
F ×4; neighbours 1 V at 1.75 Å
F ×4; neighbours 2 V at 1.88–2.09 Å
F ×4; neighbours 1 V at 1.71 Å
F ×4; neighbours 1 V at 1.71 Å
F ×4; neighbours 2 V at 1.91–2.02 Å
Volume 142.9 Å³ per formula unit, formation energy -675 kcal/mol